## Relaxed crystal structures (computed, from a machine-learned potential, ±0.05 eV/atom)

### LaMo6Se8
Space group R-3 (No. 148), 45 atoms in the conventional cell
Cell: a = 9.415 Å, c = 12.019 Å
La ×3 at 0.6667 0.3333 0.3333; neighbours 8 Se at 2.92–3.11 Å
Mo ×18 at 0.1783 0.4953 0.2594; neighbours 5 Se at 2.50–2.73 Å, 4 Mo at 2.67–2.71 Å
Se ×18 at 0.9959 0.6268 0.2492; neighbours 4 Mo at 2.57–2.73 Å, 1 La at 3.11 Å
Se ×6 at 0.3333 0.6667 0.4235; neighbours 3 Mo at 2.50 Å, 1 La at 2.92 Å
Volume 307.5 Å³ per formula unit, formation energy −0.869 eV/atom
Same arrangement of atoms: NaMo6Se8, SnMo6S8, EuMo6S8, HoMo6Se8

---

### LaN
Space group Fm-3m (No. 225), 8 atoms in the conventional cell
Cell: a = 5.285 Å
La ×4 at 0.0000 0.0000 0.0000; neighbours 6 N at 2.64 Å
N ×4 at 0.5000 0.5000 0.5000; neighbours 6 La at 2.64 Å
Volume 36.9 Å³ per formula unit, formation energy −1.405 eV/atom
Same arrangement of atoms: CuCl, SrMg, SmSe, SnSe

---

### LaN3
Space group P2_1/c (No. 14), 32 atoms in the conventional cell
Cell: a = 6.448 Å, b = 10.475 Å, c = 7.853 Å, β = 102.90 °
La ×4 at 0.4148 0.3641 0.8745; neighbours 10 N at 2.36–3.18 Å
La ×4 at 0.9382 0.5894 0.8013; neighbours 11 N at 2.36–3.47 Å
N ×4 at 0.8831 0.8579 0.9476; neighbours 2 N at 1.30–1.35 Å, 4 La at 2.78–3.47 Å
N ×4 at 0.4628 0.5757 0.6298; neighbours 1 N at 1.10 Å, 3 La at 2.99–3.12 Å
N ×4 at 0.7505 0.0267 0.4950; neighbours 4 La at 2.36–2.47 Å
N ×4 at 0.6911 0.1154 0.8567; neighbours 1 N at 1.10 Å, 3 La at 2.94–3.18 Å
N ×4 at 0.9745 0.8615 0.8156; neighbours 1 N at 1.30 Å, 3 La at 2.62–2.86 Å
N ×4 at 0.7184 0.7766 0.9360; neighbours 1 N at 1.35 Å, 4 La at 2.39–3.22 Å
Volume 64.6 Å³ per formula unit, formation energy −0.383 eV/atom